Relaxed crystal structures (calculated, from a machine-learned potential, ±6 kJ/mol per atom)

Ba2CuC6O16
Space group P1 (No. 1), 25 atoms in the conventional cell
Cell: a = 6.459 Å, b = 7.403 Å, c = 8.541 Å, α = 91.41 °, β = 103.59 °, γ = 112.88 °
Ba ×1 at 0.8101 0.4740 0.7199
Ba ×1 at 0.9731 0.5261 0.2384
Cu ×1 at 0.4254 0.5093 0.9853
C ×1 at 0.8479 0.9682 0.5634
C ×1 at 0.3537 0.0305 0.4661
C ×1 at 0.8480 0.9915 0.1752
C ×1 at 0.3619 0.9905 0.8826
C ×1 at 0.3313 0.5883 0.6623
C ×1 at 0.4733 0.4202 0.2963
O ×1 at 0.8102 0.0913 0.6211
O ×1 at 0.3366 0.9365 0.3496
O ×1 at 0.8903 0.8494 0.5032
O ×1 at 0.3679 0.1200 0.5845
O ×1 at 0.9163 0.8919 0.1156
O ×1 at 0.1756 0.9836 0.8686
O ×1 at 0.7773 0.0896 0.2354
O ×1 at 0.5446 0.9917 0.8931
O ×1 at 0.1658 0.6143 0.5656
O ×1 at 0.6302 0.3868 0.3964
O ×1 at 0.2622 0.4614 0.7689
O ×1 at 0.5565 0.5654 0.2067
O ×1 at 0.2052 0.6004 0.9977
O ×1 at 0.6376 0.4210 0.9635
O ×1 at 0.5407 0.6668 0.6623
O ×1 at 0.2584 0.3314 0.2783
Volume 362.6 Å³ per formula unit, formation energy -3903 kJ/mol

---

ThPtAl
Space group P-62m (No. 189), 9 atoms in the conventional cell
Cell: a = 7.242 Å, c = 4.149 Å
Th ×3 at 0.4187 0.4187 0.0000
Al ×3 at 0.7663 0.7663 0.5000
Pt ×2 at 0.6667 0.3333 0.5000
Pt ×1 at 0.0000 0.0000 0.0000
Volume 62.8 Å³ per formula unit, formation energy -315 kJ/mol

---

CaMg6ZnO8
Space group P4/mmm (No. 123), 16 atoms in the conventional cell
Cell: a = 4.308 Å, c = 8.529 Å
Ca ×1 at 0.5000 0.5000 0.0000
Mg ×1 at 0.5000 0.5000 0.5000
Mg ×1 at 0.0000 0.0000 0.5000
Mg ×4 at 0.5000 0.0000 0.2565
Zn ×1 at 0.0000 0.0000 0.0000
O ×2 at 0.5000 0.5000 0.2647
O ×2 at 0.0000 0.0000 0.2532
O ×2 at 0.5000 0.0000 0.0000
O ×2 at 0.5000 0.0000 0.5000
Volume 158.3 Å³ per formula unit, formation energy -4473 kJ/mol

---

SrH4O3
Space group Pmc2_1 (No. 26), 16 atoms in the conventional cell
Cell: a = 3.642 Å, b = 6.154 Å, c = 6.626 Å
Sr ×2 at 0.5000 0.1305 0.7501
H ×4 at 0.2924 0.6248 0.8297
H ×2 at 0.0000 0.4679 0.6006
H ×2 at 0.0000 0.7980 0.5981
O ×2 at 0.5000 0.7173 0.8745
O ×2 at 0.0000 0.4380 0.7434
O ×2 at 0.0000 0.9383 0.5337
Volume 74.2 Å³ per formula unit, formation energy -1323 kJ/mol

---

Pb10P6O25
Space group P3 (No. 143), 41 atoms in the conventional cell
Cell: a = 9.765 Å, c = 7.350 Å
P ×3 at 0.3616 0.0712 0.7502
P ×3 at 0.3081 0.2687 0.2502
Pb ×1 at 0.6667 0.3333 0.5032
Pb ×1 at 0.0000 0.0000 0.9886
Pb ×1 at 0.0000 0.0000 0.5060
Pb ×1 at 0.6667 0.3333 0.9965
Pb ×3 at 0.5616 0.8930 0.7341
Pb ×3 at 0.0839 0.4138 0.2439
O ×3 at 0.4080 0.0089 0.5815
O ×3 at 0.2397 0.3099 0.0840
O ×3 at 0.2430 0.3106 0.4198
O ×3 at 0.4028 0.0063 0.9201
O ×3 at 0.1846 0.0197 0.7469
O ×3 at 0.4888 0.3549 0.2490
O ×3 at 0.4632 0.2535 0.7509
O ×3 at 0.2397 0.0864 0.2507
O ×1 at 0.3333 0.6667 0.6960
Volume 607.0 Å³ per formula unit, formation energy -7942 kJ/mol

---

Li5Fe8B8O24
Space group P1 (No. 1), 45 atoms in the conventional cell
Cell: a = 5.145 Å, b = 8.869 Å, c = 11.159 Å, α = 66.69 °, β = 77.27 °, γ = 89.99 °
Li ×1 at 0.0229 0.3519 0.6503
Li ×1 at 0.2434 0.5946 0.1472
Li ×1 at 0.4765 0.1540 0.3389
Li ×1 at 0.2521 0.9118 0.8496
Li ×1 at 0.5282 0.8670 0.6020
Fe ×1 at 0.0245 0.0336 0.6194
Fe ×1 at 0.2605 0.9502 0.1190
Fe ×1 at 0.4905 0.4817 0.3682
Fe ×1 at 0.2430 0.5580 0.8683
Fe ×1 at 0.7625 0.4311 0.1089
Fe ×1 at 0.5480 0.5289 0.6178
Fe ×1 at 0.9562 0.9692 0.3685
Fe ×1 at 0.7411 0.0769 0.8770
B ×1 at 0.0285 0.6895 0.6220
B ×1 at 0.2598 0.2705 0.1226
B ×1 at 0.4607 0.8167 0.3730
B ×1 at 0.2419 0.2375 0.8651
B ×1 at 0.5250 0.1951 0.6186
B ×1 at 0.7685 0.7729 0.1189
B ×1 at 0.9917 0.3098 0.3652
B ×1 at 0.7414 0.7375 0.8671
O ×1 at 0.0384 0.7820 0.1099
O ×1 at 0.0950 0.1322 0.1490
O ×1 at 0.1665 0.4268 0.0723
O ×1 at 0.1501 0.4482 0.3389
O ×1 at 0.0885 0.1579 0.4078
O ×1 at 0.2476 0.8457 0.3137
O ×1 at 0.2670 0.6775 0.6666
O ×1 at 0.5026 0.2550 0.1502
O ×1 at 0.6221 0.6202 0.1646
O ×1 at 0.4071 0.3433 0.5712
O ×1 at 0.3919 0.0495 0.6403
O ×1 at 0.6372 0.9128 0.0801
O ×1 at 0.3397 0.0833 0.9145
O ×1 at 0.5693 0.9358 0.4017
O ×1 at 0.5574 0.6642 0.4103
O ×1 at 0.4040 0.3790 0.8345
O ×1 at 0.4739 0.7296 0.8666
O ×1 at 0.7363 0.3231 0.3409
O ×1 at 0.7685 0.1967 0.6484
O ×1 at 0.9148 0.8370 0.5855
O ×1 at 0.9196 0.5590 0.6113
O ×1 at 0.8678 0.5945 0.9071
O ×1 at 0.8836 0.8861 0.8318
O ×1 at 0.9988 0.2515 0.8393
Volume 454.0 Å³ per formula unit, formation energy -9572 kJ/mol

---

Sn3H8C2NO7
Space group P1 (No. 1), 42 atoms in the conventional cell
Cell: a = 6.268 Å, b = 6.422 Å, c = 10.676 Å, α = 93.74 °, β = 91.35 °, γ = 92.74 °
Sn ×1 at 0.7354 0.3171 0.2920
Sn ×1 at 0.9097 0.1645 0.5901
Sn ×1 at 0.5669 0.8741 0.4076
Sn ×1 at 0.0836 0.6577 0.4219
Sn ×1 at 0.4261 0.3498 0.5530
Sn ×1 at 0.3291 0.8964 0.6784
H ×1 at 0.3199 0.0328 0.9369
H ×1 at 0.6632 0.4803 0.0046
H ×1 at 0.0001 0.6527 0.9427
H ×1 at 0.0017 0.0523 0.0791
H ×1 at 0.5321 0.6521 0.9110
H ×1 at 0.2024 0.8696 0.1014
H ×1 at 0.4533 0.1831 0.0564
H ×1 at 0.2939 0.3956 0.9001
H ×1 at 0.8479 0.5336 0.8110
H ×1 at 0.2158 0.4436 0.0597
H ×1 at 0.0427 0.2980 0.9473
H ×1 at 0.8480 0.8083 0.8476
H ×1 at 0.2030 0.1043 0.1985
H ×1 at 0.5226 0.7544 0.1259
H ×1 at 0.8061 0.7574 0.1351
H ×1 at 0.6781 0.9371 0.0419
C ×1 at 0.6685 0.7802 0.0744
C ×1 at 0.2077 0.3333 0.9775
C ×1 at 0.1679 0.0337 0.1048
C ×1 at 0.8544 0.6563 0.8863
N ×1 at 0.3016 0.1392 0.0135
N ×1 at 0.6671 0.6260 0.9661
O ×1 at 0.0582 0.4072 0.2844
O ×1 at 0.9006 0.1168 0.7752
O ×1 at 0.0540 0.8784 0.5644
O ×1 at 0.3539 0.8039 0.8407
O ×1 at 0.0989 0.3686 0.4933
O ×1 at 0.5944 0.9989 0.5848
O ×1 at 0.7601 0.6317 0.3713
O ×1 at 0.3000 0.7942 0.3162
O ×1 at 0.3821 0.6579 0.5396
O ×1 at 0.2608 0.2041 0.6819
O ×1 at 0.4667 0.2239 0.3800
O ×1 at 0.8314 0.0577 0.3805
O ×1 at 0.7243 0.4080 0.6049
O ×1 at 0.6659 0.2958 0.1180
Volume 214.1 Å³ per formula unit, formation energy -1579 kJ/mol

---

Sm3Si
Space group P6_3/mmc (No. 194), 8 atoms in the conventional cell
Cell: a = 6.650 Å, c = 5.202 Å
Sm ×6 at 0.3553 0.1776 0.7500
Si ×2 at 0.6667 0.3333 0.2500
Volume 99.6 Å³ per formula unit, formation energy -134 kJ/mol